## Crystal structure (calculated, machine-learned potential, ±0.03 eV per atom)

KGaCl4
Space group P2_1/c (No. 14), 24 atoms in the conventional cell
Cell: a = 7.235 Å, b = 9.670 Å, c = 11.953 Å, β = 127.13 °
K ×4 at 0.0696 0.7487 0.2518; neighbours 8 Cl at 3.17–3.23 Å
Ga ×4 at 0.4335 0.4990 0.1838; neighbours 4 Cl at 2.18 Å
Cl ×4 at 0.7736 0.1764 0.4432; neighbours 1 Ga at 2.18 Å, 2 K at 3.18–3.22 Å
Cl ×4 at 0.1953 0.4586 0.6834; neighbours 1 Ga at 2.18 Å, 2 K at 3.17–3.23 Å
Cl ×4 at 0.3262 0.0447 0.8160; neighbours 1 Ga at 2.18 Å, 2 K at 3.17–3.22 Å
Cl ×4 at 0.3847 0.3232 0.0546; neighbours 1 Ga at 2.18 Å, 2 K at 3.19–3.23 Å
Volume 166.7 Å³ per formula unit, formation energy -10.67 eV per formula unit